# Crystal structures (calculated, from a machine-learned potential, ±0.05 eV/atom)

### TiNi2Cu
Space group Pmmn (No. 59), 8 atoms in the conventional cell, origin choice 2
Cell: a = 4.216 Å, b = 5.180 Å, c = 4.400 Å
Ti ×2 at 0.2500 0.2500 0.3298; neighbours 8 Ni at 2.53–2.57 Å, 6 Cu at 2.59–3.51 Å, 4 Ti at 3.66 Å
Cu ×2 at 0.7500 0.2500 0.6914; neighbours 8 Ni at 2.49–2.62 Å, 6 Ti at 2.59–3.51 Å
Ni ×4 at 0.2500 0.4993 0.8250; neighbours 4 Cu at 2.49–2.62 Å, 4 Ti at 2.53–2.57 Å, 4 Ni at 2.58–2.61 Å
Volume 48.0 Å³ per formula unit, formation energy -0.311 eV/atom

---

### Hg5In2Te8
Space group I-4m2 (No. 119), 30 atoms in the conventional cell
Cell: a = 8.980 Å, c = 12.538 Å
In ×4 at 0.5000 0.5000 0.2458; neighbours 4 Te at 2.78–2.81 Å
Hg ×2 at 0.0000 0.5000 0.2500; neighbours 4 Te at 2.79 Å
Hg ×8 at 0.2734 0.7266 0.0000; neighbours 4 Te at 2.75–2.88 Å
Te ×8 at 0.5000 0.7747 0.1436; neighbours 2 Hg at 2.75 Å, 1 In at 2.78 Å
Te ×8 at 0.0000 0.2490 0.1185; neighbours 3 Hg at 2.79–2.88 Å, 1 In at 2.81 Å
Volume 505.5 Å³ per formula unit, formation energy -0.288 eV/atom

---

### NdPt2Ge2
Space group I4/mmm (No. 139), 10 atoms in the conventional cell
Cell: a = 4.280 Å, c = 10.076 Å
Nd ×2 at 0.5000 0.5000 0.5000; neighbours 10 Ge at 3.27–3.81 Å, 8 Pt at 3.31 Å, 4 Nd at 4.28 Å
Ge ×4 at 0.5000 0.5000 0.8778; neighbours 1 Ge at 2.46 Å, 4 Pt at 2.50 Å, 5 Nd at 3.27–3.81 Å
Pt ×4 at 0.5000 0.0000 0.7500; neighbours 4 Ge at 2.50 Å, 4 Pt at 3.03 Å, 4 Nd at 3.31 Å
Volume 92.3 Å³ per formula unit, formation energy -0.897 eV/atom

---

### Ho2Mo2C3
Space group C2/m (No. 12), 14 atoms in the conventional cell
Cell: a = 11.574 Å, b = 3.301 Å, c = 5.653 Å, β = 111.55 °
Ho ×4 at 0.1099 0.5000 0.3246; neighbours 5 C at 2.42–2.50 Å, 7 Mo at 3.14–3.46 Å, 6 Ho at 3.30–3.76 Å
Mo ×4 at 0.3447 0.5000 0.1717; neighbours 4 C at 2.06–2.16 Å, 4 Mo at 2.86–3.30 Å, 7 Ho at 3.14–3.46 Å
C ×4 at 0.2482 0.0000 0.2360; neighbours 3 Mo at 2.10–2.16 Å, 3 Ho at 2.42–2.48 Å
C ×2 at 0.0000 0.0000 0.5000; neighbours 2 Mo at 2.06 Å, 4 Ho at 2.50 Å
Volume 100.4 Å³ per formula unit, formation energy -0.441 eV/atom

---

### Li3B2SbO6
Space group P2_1/c (No. 14), 48 atoms in the conventional cell
Cell: a = 8.480 Å, b = 6.776 Å, c = 10.121 Å, β = 116.67 °
Li ×4 at 0.0854 0.1698 0.4706; neighbours 5 O at 1.94–2.25 Å
Li ×4 at 0.2215 0.8733 0.6759; neighbours 4 O at 1.87–1.96 Å
Li ×4 at 0.2515 0.6510 0.4508; neighbours 4 O at 1.94–2.10 Å
B ×4 at 0.9997 0.3173 0.1731; neighbours 3 O at 1.34–1.45 Å
B ×4 at 0.5690 0.8256 0.9181; neighbours 3 O at 1.36–1.41 Å, 1 Sb at 2.60 Å
Sb ×4 at 0.3406 0.3779 0.7930; neighbours 4 O at 1.97–2.30 Å, 1 B at 2.60 Å
O ×4 at 0.8152 0.8525 0.2836; neighbours 1 B at 1.45 Å, 2 Li at 1.96–2.25 Å, 1 Sb at 1.97 Å
O ×4 at 0.9460 0.2213 0.2614; neighbours 1 B at 1.34 Å, 3 Li at 1.91–2.10 Å
O ×4 at 0.8884 0.3660 0.0304; neighbours 1 B at 1.36 Å, 4 Li at 1.87–2.07 Å
O ×4 at 0.5008 0.7767 0.0129; neighbours 1 B at 1.36 Å, 1 Li at 1.98 Å, 1 Sb at 2.10 Å
O ×4 at 0.2658 0.3943 0.5448; neighbours 1 B at 1.36 Å, 2 Li at 1.96–2.05 Å, 1 Sb at 2.30 Å
O ×4 at 0.4691 0.7963 0.7649; neighbours 1 B at 1.41 Å, 1 Li at 1.95 Å, 1 Sb at 2.02 Å
Volume 129.9 Å³ per formula unit, formation energy -2.316 eV/atom

---

### RbK2PrCl6
Space group Fm-3m (No. 225), 40 atoms in the conventional cell
Cell: a = 11.447 Å
K ×8 at 0.2500 0.7500 0.2500
Rb ×4 at 0.5000 0.0000 0.0000; neighbours 6 Cl at 3.02 Å
Pr ×4 at 0.5000 0.5000 0.0000; neighbours 6 Cl at 2.70 Å
Cl ×24 at 0.2358 0.5000 0.5000; neighbours 1 Pr at 2.70 Å, 1 Rb at 3.02 Å
Volume 375.0 Å³ per formula unit, formation energy -2.294 eV/atom

---

### La2UTe5
Space group C2 (No. 5), 32 atoms in the conventional cell
Cell: a = 18.866 Å, b = 6.215 Å, c = 8.924 Å, β = 90.65 °
La ×4 at 0.7511 0.5014 0.7316; neighbours 7 Te at 3.13–3.31 Å, 2 U at 4.33–4.48 Å, 4 La at 4.35–5.17 Å
La ×4 at 0.5879 0.0079 0.7395; neighbours 8 Te at 3.23–3.35 Å, 2 La at 4.35–4.40 Å, 2 U at 4.38–4.59 Å
U ×4 at 0.9167 0.9842 0.7373; neighbours 8 Te at 3.17–3.28 Å, 4 La at 4.33–4.59 Å
Te ×4 at 0.7461 0.5023 0.3638; neighbours 1 U at 3.19 Å, 4 La at 3.22–3.28 Å
Te ×4 at 0.9181 0.0030 0.3719; neighbours 3 La at 3.24–3.31 Å, 2 U at 3.26 Å
Te ×4 at 0.5828 0.9898 0.3638; neighbours 2 U at 3.20–3.27 Å, 3 La at 3.26–3.35 Å
Te ×4 at 0.8183 0.7665 0.9966; neighbours 3 La at 3.13–3.34 Å, 1 U at 3.27 Å
Te ×2 at 0.0000 0.2434 0.0000; neighbours 2 Te at 3.09–3.13 Å, 2 U at 3.24 Å, 2 La at 3.31 Å
Te ×2 at 0.0000 0.7468 0.0000; neighbours 2 Te at 3.09–3.13 Å, 2 U at 3.17 Å, 2 La at 3.23 Å
Volume 261.6 Å³ per formula unit, formation energy -1.495 eV/atom

---

### EuP
Space group Fm-3m (No. 225), 8 atoms in the conventional cell
Cell: a = 5.759 Å
Eu ×4 at 0.5000 0.5000 0.0000; neighbours 6 P at 2.88 Å, 12 Eu at 4.07 Å
P ×4 at 0.0000 0.5000 0.0000; neighbours 6 Eu at 2.88 Å
Volume 47.7 Å³ per formula unit, formation energy -1.267 eV/atom


# Crystal structures (±0.07 eV/atom)

### UPdSn
Space group P6_3/mmc (No. 194), 6 atoms in the conventional cell
Cell: a = 4.878 Å, c = 5.931 Å
U ×2 at 0.0000 0.0000 0.5000; neighbours 8 U at 2.97–4.88 Å, 6 Pd at 3.18 Å, 6 Sn at 3.18 Å
Sn ×2 at 0.3333 0.6667 0.2500; neighbours 5 Pd at 2.82–2.97 Å, 6 U at 3.18 Å
Pd ×2 at 0.3333 0.6667 0.7500; neighbours 5 Sn at 2.82–2.97 Å, 6 U at 3.18 Å
Volume 61.1 Å³ per formula unit, formation energy -0.620 eV/atom

---

### CeSe2
Space group P1 (No. 1), 24 atoms in the conventional cell
Cell: a = 7.493 Å, b = 8.907 Å, c = 10.648 Å, α = 71.86 °, β = 84.94 °, γ = 84.40 °
Ce ×1 at 0.7271 0.8928 0.5167; neighbours 8 Se at 2.90–3.99 Å
Ce ×1 at 0.7348 0.8354 0.9426; neighbours 7 Se at 2.87–3.52 Å
Ce ×1 at 0.2529 0.7860 0.3355; neighbours 8 Se at 2.93–3.25 Å
Ce ×1 at 0.2714 0.6988 0.8314; neighbours 8 Se at 2.90–3.89 Å
Ce ×1 at 0.2063 0.1784 0.5291; neighbours 8 Se at 2.91–3.42 Å
Ce ×1 at 0.2608 0.1310 0.9293; neighbours 7 Se at 2.88–3.06 Å
Ce ×1 at 0.6743 0.3558 0.6487; neighbours 9 Se at 2.93–3.63 Å
Ce ×1 at 0.7157 0.3191 0.1831; neighbours 9 Se at 2.88–4.04 Å
Se ×1 at 0.6543 0.6393 0.7608; neighbours 4 Ce at 2.91–3.11 Å
Se ×1 at 0.9708 0.5553 0.0321; neighbours 3 Ce at 2.87–3.05 Å
Se ×1 at 0.1117 0.8515 0.5803; neighbours 4 Ce at 2.90–2.98 Å
Se ×1 at 0.3730 0.7991 0.0573; neighbours 4 Ce at 2.88–2.99 Å
Se ×1 at 0.4345 0.4511 0.3483; neighbours 1 Se at 2.37 Å, 4 Ce at 3.01–3.63 Å
Se ×1 at 0.0454 0.0902 0.1808; neighbours 1 Se at 2.40 Å, 3 Ce at 2.94–3.05 Å
Se ×1 at 0.8404 0.2163 0.4466; neighbours 4 Ce at 2.88–2.93 Å
Se ×1 at 0.6338 0.2272 0.9480; neighbours 1 Se at 2.44 Å, 4 Ce at 2.99–3.52 Å
Se ×1 at 0.4544 0.0620 0.3359; neighbours 4 Ce at 2.90–3.12 Å
Se ×1 at 0.9634 0.0859 0.7948; neighbours 5 Ce at 2.88–3.89 Å
Se ×1 at 0.0375 0.4971 0.5361; neighbours 1 Se at 2.38 Å, 4 Ce at 3.01–3.99 Å
Se ×1 at 0.3803 0.3743 0.0278; neighbours 1 Se at 2.44 Å, 3 Ce at 2.93–3.08 Å
Se ×1 at 0.8791 0.8600 0.2310; neighbours 1 Se at 2.40 Å, 4 Ce at 3.04–4.04 Å
Se ×1 at 0.2547 0.4390 0.6986; neighbours 1 Se at 2.38 Å, 4 Ce at 3.06–3.42 Å
Se ×1 at 0.4932 0.0330 0.7143; neighbours 6 Ce at 2.97–3.39 Å
Se ×1 at 0.6301 0.6212 0.3909; neighbours 1 Se at 2.37 Å, 4 Ce at 3.03–3.96 Å
Volume 83.9 Å³ per formula unit, formation energy -1.778 eV/atom

---

### Pr4Si4N7ClO3
Space group P2_12_12_1 (No. 19), 76 atoms in the conventional cell
Cell: a = 10.270 Å, b = 10.337 Å, c = 10.462 Å
Pr ×4 at 0.3157 0.6883 0.0431; neighbours 3 O at 2.29–2.52 Å, 3 N at 2.53–2.58 Å, 1 Cl at 2.93 Å
Pr ×4 at 0.6070 0.1080 0.1011; neighbours 4 N at 2.43–2.60 Å, 2 O at 2.54 Å, 1 Cl at 3.22 Å
Pr ×4 at 0.6938 0.4508 0.1802; neighbours 2 O at 2.30–2.52 Å, 4 N at 2.44–2.65 Å, 1 Cl at 2.95 Å
Pr ×4 at 0.9558 0.1855 0.1904; neighbours 4 N at 2.24–2.60 Å, 2 O at 2.53–2.55 Å, 1 Cl at 2.99 Å
Si ×4 at 0.0727 0.9281 0.0713; neighbours 1 O at 1.65 Å, 3 N at 1.68 Å
Si ×4 at 0.2479 0.1975 0.0757; neighbours 4 N at 1.71–1.75 Å
Si ×4 at 0.5794 0.7425 0.1957; neighbours 1 O at 1.66 Å, 3 N at 1.70–1.72 Å
Si ×4 at 0.8036 0.9190 0.2448; neighbours 1 O at 1.67 Å, 3 N at 1.69–1.73 Å
N ×4 at 0.1344 0.0780 0.0564; neighbours 2 Si at 1.68–1.71 Å, 2 Pr at 2.56 Å
N ×4 at 0.7863 0.2596 0.0772; neighbours 1 Si at 1.71 Å, 3 Pr at 2.24–2.44 Å
N ×4 at 0.5533 0.6324 0.0781; neighbours 2 Si at 1.70 Å, 2 Pr at 2.53–2.60 Å
N ×4 at 0.1514 0.3256 0.1299; neighbours 2 Si at 1.69–1.75 Å, 2 Pr at 2.55 Å
N ×4 at 0.9218 0.9425 0.1344; neighbours 2 Si at 1.69 Å, 2 Pr at 2.54–2.60 Å
N ×4 at 0.6735 0.8706 0.1512; neighbours 2 Si at 1.70–1.73 Å, 2 Pr at 2.58–2.60 Å
N ×4 at 0.3720 0.1511 0.1757; neighbours 2 Si at 1.72 Å, 2 Pr at 2.58–2.65 Å
Cl ×4 at 0.9267 0.5773 0.0714; neighbours 4 Pr at 2.93–3.22 Å
O ×4 at 0.1664 0.8335 0.1588; neighbours 1 Si at 1.65 Å, 3 Pr at 2.46–2.53 Å
O ×4 at 0.2385 0.5682 0.2113; neighbours 1 Si at 1.67 Å, 3 Pr at 2.29–2.56 Å
O ×4 at 0.4282 0.7855 0.2340; neighbours 1 Si at 1.66 Å, 3 Pr at 2.30–2.54 Å
Volume 277.7 Å³ per formula unit, formation energy -2.145 eV/atom